Relaxed crystal structures (calculated, ±1.2 kcal/mol per atom)

LiFeVH2P2O10
Space group P-1 (No. 2), 34 atoms in the conventional cell
Cell: a = 5.138 Å, b = 7.290 Å, c = 10.307 Å, α = 104.30 °, β = 98.21 °, γ = 110.41 °
Li ×2 at 0.5745 0.6421 0.7908; neighbours 5 O at 1.93–2.30 Å
V ×1 at 0.0000 0.5000 0.0000; neighbours 6 O at 1.88–1.96 Å
V ×1 at 0.5000 0.0000 0.5000; neighbours 6 O at 1.91–1.93 Å
Fe ×1 at 0.0000 0.0000 0.0000; neighbours 6 O at 1.93–2.05 Å
Fe ×1 at 0.5000 0.5000 0.5000; neighbours 6 O at 1.98–2.01 Å
P ×2 at 0.4882 0.0433 0.8175; neighbours 4 O at 1.51–1.57 Å
P ×2 at 0.0007 0.4453 0.6800; neighbours 4 O at 1.52–1.55 Å
H ×2 at 0.3147 0.3207 0.9671; neighbours 1 O at 0.97 Å
H ×2 at 0.1380 0.1244 0.4226; neighbours 1 O at 0.97 Å
O ×2 at 0.8207 0.6904 0.9751; neighbours 1 H at 0.97 Å, 1 V at 1.96 Å, 1 Li at 2.00 Å, 1 Fe at 2.05 Å
O ×2 at 0.6479 0.2810 0.8966; neighbours 1 P at 1.57 Å, 1 V at 1.88 Å
O ×2 at 0.1374 0.4905 0.8347; neighbours 1 P at 1.55 Å, 1 V at 1.93 Å, 1 Li at 2.30 Å
O ×2 at 0.2411 0.9566 0.8787; neighbours 1 P at 1.51 Å, 1 Fe at 1.93 Å
O ×2 at 0.6987 0.9414 0.8335; neighbours 1 P at 1.52 Å, 1 Li at 1.96 Å, 1 Fe at 1.99 Å
O ×2 at 0.7794 0.5396 0.6686; neighbours 1 P at 1.53 Å, 1 Li at 1.93 Å, 1 Fe at 1.98 Å
O ×2 at 0.2524 0.5464 0.6237; neighbours 1 P at 1.52 Å, 1 Fe at 1.98 Å, 1 Li at 1.99 Å
O ×2 at 0.3695 0.0126 0.6651; neighbours 1 P at 1.53 Å, 1 V at 1.91 Å
O ×2 at 0.8627 0.2121 0.6063; neighbours 1 P at 1.53 Å, 1 V at 1.91 Å
O ×2 at 0.3413 0.1935 0.4683; neighbours 1 H at 0.97 Å, 1 V at 1.93 Å, 1 Fe at 2.01 Å
Volume 169.6 Å³ per formula unit, formation energy -859 kcal/mol

Na3PrAs2O8
Space group Pca2_1 (No. 29), 112 atoms in the conventional cell
Cell: a = 14.078 Å, b = 5.521 Å, c = 19.307 Å
Na ×4 at 0.7885 0.0185 0.5058; neighbours 6 O at 2.30–2.82 Å
Na ×4 at 0.0469 0.0264 0.8545; neighbours 6 O at 2.27–2.81 Å
Na ×4 at 0.1405 0.0180 0.6746; neighbours 6 O at 2.24–2.58 Å
Na ×4 at 0.2025 0.5415 0.7656; neighbours 6 O at 2.27–2.97 Å
Na ×4 at 0.0348 0.4548 0.6137; neighbours 6 O at 2.32–2.82 Å
Na ×4 at 0.1096 0.5119 0.9474; neighbours 6 O at 2.27–2.58 Å
Pr ×4 at 0.3915 0.0684 0.6960; neighbours 8 O at 2.36–3.02 Å
Pr ×4 at 0.3578 0.4418 0.9284; neighbours 8 O at 2.36–3.13 Å
As ×4 at 0.5293 0.0362 0.5204; neighbours 4 O at 1.67–1.69 Å
As ×4 at 0.7729 0.0099 0.8460; neighbours 4 O at 1.68 Å
As ×4 at 0.4765 0.5206 0.7769; neighbours 4 O at 1.68 Å
As ×4 at 0.2777 0.5410 0.6028; neighbours 4 O at 1.67–1.70 Å
O ×4 at 0.1914 0.4170 0.6503; neighbours 1 As at 1.67 Å, 3 Na at 2.32–2.36 Å
O ×4 at 0.5368 0.2898 0.7405; neighbours 1 As at 1.69 Å, 1 Pr at 2.53 Å, 4 Na at 2.56–2.82 Å
O ×4 at 0.1329 0.1063 0.5037; neighbours 1 As at 1.69 Å, 1 Na at 2.30 Å, 1 Pr at 2.36 Å
O ×4 at 0.2136 0.2127 0.8874; neighbours 1 As at 1.69 Å, 4 Na at 2.49–2.97 Å, 1 Pr at 2.52 Å
O ×4 at 0.5404 0.3367 0.5050; neighbours 1 As at 1.69 Å, 2 Na at 2.39–2.58 Å, 1 Pr at 2.40 Å
O ×4 at 0.5560 0.0858 0.9711; neighbours 1 As at 1.67 Å, 3 Na at 2.32–2.39 Å
O ×4 at 0.0087 0.2194 0.7384; neighbours 1 As at 1.68 Å, 1 Pr at 2.43 Å, 3 Na at 2.49–2.76 Å
O ×4 at 0.3805 0.3911 0.6160; neighbours 1 As at 1.69 Å, 1 Na at 2.33 Å, 1 Pr at 2.36 Å
O ×4 at 0.3606 0.4611 0.7664; neighbours 1 As at 1.68 Å, 1 Na at 2.27 Å, 2 Pr at 2.60–3.13 Å
O ×4 at 0.3890 0.0540 0.8525; neighbours 1 As at 1.68 Å, 1 Na at 2.27 Å, 2 Pr at 2.63–3.02 Å
O ×4 at 0.7894 0.1615 0.6228; neighbours 1 As at 1.70 Å, 1 Pr at 2.38 Å, 2 Na at 2.39–2.53 Å
O ×4 at 0.7454 0.0193 0.7614; neighbours 1 As at 1.68 Å, 2 Na at 2.24–2.50 Å, 1 Pr at 2.46 Å
O ×4 at 0.0003 0.4580 0.8621; neighbours 1 As at 1.68 Å, 2 Na at 2.27–2.48 Å, 1 Pr at 2.44 Å
O ×4 at 0.0081 0.0126 0.6053; neighbours 1 As at 1.69 Å, 2 Na at 2.29–2.48 Å, 1 Pr at 2.44 Å
O ×4 at 0.2423 0.7238 0.8816; neighbours 1 As at 1.68 Å, 1 Pr at 2.43 Å, 3 Na at 2.52–2.82 Å
O ×4 at 0.2573 0.5325 0.5168; neighbours 1 As at 1.69 Å, 2 Na at 2.31–2.53 Å, 1 Pr at 2.41 Å
Volume 187.6 Å³ per formula unit, formation energy -739 kcal/mol